KF with fluorides of the 5d metals (calculated, from a machine-learned potential, ±6 kJ/mol)

element  reaction              energy per formula unit of product (kJ/mol)
Hf       HfF4 + 2 KF → K2HfF6  -124
Ir       IrF4 + 2 KF → K2IrF6  -228
Pt       PtF4 + 2 KF → K2PtF6  -246


SbF3 with fluorides of the alkali metals (±0.04 eV)

element,reaction,reaction energy per formula unit formed (eV)
Li,LiF + SbF3 -> LiSbF4,-0.01
Na,NaF + SbF3 -> NaSbF4,-0.26
K,KF + SbF3 -> KSbF4,-0.59
Cs,CsF + SbF3 -> CsSbF4,-0.78